Crystal structures (computed, machine-learned potential, ±5 kJ/mol per atom)

Li2MnFe3O8
Space group P6_3mc (No. 186), 28 atoms in the conventional cell
Cell: a = 5.799 Å, c = 9.265 Å
Li ×2 at 0.6667 0.3333 0.3965
Li ×2 at 0.0000 0.0000 0.4927
Mn ×2 at 0.6667 0.3333 0.9843
Fe ×6 at 0.8297 0.6593 0.7117
O ×6 at 0.8293 0.6586 0.0964
O ×6 at 0.5216 0.4784 0.8498
O ×2 at 0.6667 0.3333 0.6031
O ×2 at 0.0000 0.0000 0.8039
Volume 134.9 Å³ per formula unit, formation energy -2391 kJ/mol

Ca3Ge2As4
Space group P2_1/c (No. 14), 36 atoms in the conventional cell
Cell: a = 7.273 Å, b = 17.849 Å, c = 7.225 Å, β = 111.68 °
Ca ×4 at 0.2567 0.9415 0.0126
Ca ×4 at 0.7371 0.9385 0.4963
Ca ×4 at 0.2160 0.8164 0.5130
Ge ×4 at 0.6812 0.7413 0.5795
Ge ×4 at 0.2103 0.3726 0.5303
As ×4 at 0.4841 0.8051 0.2676
As ×4 at 0.9706 0.6863 0.2772
As ×4 at 0.9981 0.9408 0.2558
As ×4 at 0.4929 0.9334 0.7510
Volume 217.9 Å³ per formula unit, formation energy -767 kJ/mol

Ho4NiGa12
Space group Im-3m (No. 229), 34 atoms in the conventional cell
Cell: a = 8.458 Å
Ho ×8 at 0.2500 0.2500 0.7500
Ga ×12 at 0.5000 0.0000 0.7500
Ga ×12 at 0.5000 0.5000 0.2131
Ni ×2 at 0.5000 0.5000 0.5000
Volume 302.5 Å³ per formula unit, formation energy -1082 kJ/mol

ZnTiSiO5
Space group Cc (No. 9), 32 atoms in the conventional cell
Cell: a = 7.036 Å, b = 8.106 Å, c = 7.234 Å, β = 115.99 °
Ti ×4 at 0.5010 0.9924 0.5083
Zn ×4 at 0.1182 0.7956 0.3564
Si ×4 at 0.4823 0.6558 0.2309
O ×4 at 0.5491 0.7734 0.0859
O ×4 at 0.4102 0.7752 0.3696
O ×4 at 0.7831 0.9562 0.5833
O ×4 at 0.6711 0.4692 0.8678
O ×4 at 0.4839 0.9120 0.7305
Volume 92.7 Å³ per formula unit, formation energy -2191 kJ/mol

KLaTi4O12
Space group Amm2 (No. 38), 36 atoms in the conventional cell
Cell: a = 7.870 Å, b = 7.884 Å, c = 7.519 Å
K ×2 at 0.0000 0.5000 0.5106
La ×2 at 0.5000 0.5000 0.9943
Ti ×8 at 0.2342 0.2665 0.2472
O ×8 at 0.2758 0.2570 0.9998
O ×4 at 0.2584 0.5000 0.7553
O ×4 at 0.2649 0.5000 0.2470
O ×4 at 0.5000 0.7442 0.7478
O ×4 at 0.0000 0.2541 0.2522
Volume 233.3 Å³ per formula unit, formation energy -4553 kJ/mol

Cd3Fe2N4
Space group C2/c (No. 15), 36 atoms in the conventional cell
Cell: a = 13.333 Å, b = 8.110 Å, c = 5.566 Å, β = 110.50 °
Cd ×8 at 0.6167 0.7740 0.3353
Cd ×4 at 0.5000 0.9175 0.7500
Fe ×8 at 0.2254 0.1105 0.9012
N ×8 at 0.6446 0.7807 0.9480
N ×8 at 0.2126 0.0717 0.5692
Volume 140.9 Å³ per formula unit, formation energy 417 kJ/mol

SrMg
Space group P-6m2 (No. 187), 2 atoms in the conventional cell
Cell: a = 4.069 Å, c = 5.553 Å
Sr ×1 at 0.0000 0.0000 0.5000
Mg ×1 at 0.6667 0.3333 0.0000
Volume 79.6 Å³ per formula unit, formation energy 25 kJ/mol

TiCr2Re
Space group Fm-3m (No. 225), 16 atoms in the conventional cell
Cell: a = 5.985 Å
Ti ×4 at 0.5000 0.5000 0.0000
Cr ×8 at 0.7500 0.7500 0.2500
Re ×4 at 0.0000 0.5000 0.0000
Volume 53.6 Å³ per formula unit, formation energy -47 kJ/mol